## Crystal structure (calculated, from a machine-learned potential, ±3 kJ/mol per atom)

Na3ScSnSiP2O12
Space group Cc (No. 9), 80 atoms in the conventional cell
Cell: a = 15.339 Å, b = 8.932 Å, c = 8.957 Å, β = 124.60 °
Na ×4 at 0.2587 0.7205 0.9926; neighbours 6 O at 2.29–2.74 Å
Na ×4 at 0.0075 0.6068 0.7641; neighbours 8 O at 2.37–2.78 Å
Na ×4 at 0.6673 0.4295 0.2100; neighbours 7 O at 2.32–3.04 Å
Sc ×4 at 0.1016 0.7430 0.5629; neighbours 6 O at 1.92–2.21 Å
Si ×4 at 0.1460 0.3923 0.7457; neighbours 4 O at 1.59–1.66 Å
Sn ×4 at 0.9002 0.7542 0.9487; neighbours 6 O at 1.99–2.11 Å
P ×4 at 0.9988 0.9558 0.7610; neighbours 4 O at 1.51–1.55 Å
P ×4 at 0.8560 0.3981 0.7646; neighbours 4 O at 1.52–1.56 Å
O ×4 at 0.1527 0.5710 0.7418; neighbours 1 Si at 1.60 Å, 1 Sc at 2.03 Å, 2 Na at 2.31–2.37 Å
O ×4 at 0.8516 0.5722 0.7674; neighbours 1 P at 1.56 Å, 1 Sn at 2.11 Å, 3 Na at 2.43–2.74 Å
O ×4 at 0.4384 0.5554 0.5916; neighbours 1 P at 1.54 Å, 1 Sn at 2.01 Å, 1 Na at 3.04 Å
O ×4 at 0.5558 0.5476 0.9331; neighbours 1 P at 1.51 Å, 1 Sc at 2.10 Å, 1 Na at 2.32 Å
O ×4 at 0.7532 0.3401 0.7303; neighbours 1 P at 1.52 Å, 1 Sc at 2.11 Å, 2 Na at 2.39–2.54 Å
O ×4 at 0.2480 0.3046 0.7755; neighbours 1 Si at 1.63 Å, 1 Sn at 1.99 Å, 2 Na at 2.33–2.64 Å
O ×4 at 0.8689 0.3664 0.6084; neighbours 1 P at 1.55 Å, 1 Sn at 2.05 Å, 1 Na at 2.78 Å
O ×4 at 0.1234 0.3518 0.8941; neighbours 1 Si at 1.59 Å, 1 Sc at 1.92 Å, 1 Na at 2.71 Å
O ×4 at 0.9480 0.3388 0.9452; neighbours 1 P at 1.52 Å, 1 Sc at 2.09 Å, 1 Na at 2.50 Å
O ×4 at 0.0475 0.3179 0.5532; neighbours 1 Si at 1.66 Å, 1 Sn at 2.00 Å, 2 Na at 2.39–2.70 Å
O ×4 at 0.0806 0.8602 0.7576; neighbours 1 P at 1.53 Å, 1 Sc at 2.21 Å, 3 Na at 2.47–2.63 Å
O ×4 at 0.9158 0.8509 0.7524; neighbours 1 P at 1.55 Å, 1 Sn at 2.09 Å, 2 Na at 2.29–2.56 Å
Volume 252.5 Å³ per formula unit, formation energy -5293 kJ/mol